CO2 with oxides of the 3d metals (computed, ±8 kJ/mol)

{"element": "Mn", "reaction": "MnO + CO2 -> MnCO3", "energy per formula unit of product (kJ/mol)": "-91"}
{"element": "Co", "reaction": "CoO + CO2 -> CoCO3", "energy per formula unit of product (kJ/mol)": "-76"}
{"element": "Ni", "reaction": "NiO + CO2 -> NiCO3", "energy per formula unit of product (kJ/mol)": "-67"}
{"element": "Cu", "reaction": "CuO + CO2 -> CuCO3", "energy per formula unit of product (kJ/mol)": "10"}
{"element": "Zn", "reaction": "ZnO + CO2 -> ZnCO3", "energy per formula unit of product (kJ/mol)": "-50"}

* * *

CrO3 with oxides of the alkali metals (±20 kJ/mol)

| element | reaction | energy per formula unit of product (kJ/mol) |
| --- | --- | --- |
| Li | Li2O + 3 CrO3 ⟶ Li2Cr3O10 | -173 |
| K | K2O + 3 CrO3 ⟶ K2Cr3O10 | -531 |
| Rb | Rb2O + 3 CrO3 ⟶ Rb2Cr3O10 | -575 |

* * *

L2O3 (P-3m1), L = Sc, Y and La (±3 kJ/mol per atom)

| compound | a (Å) | c (Å) | volume per formula unit (Å³) | energy of formation (kJ/mol) |
| --- | --- | --- | --- | --- |
| Sc2O3 | 3.357 | 5.582 | 54.5 | -1857 |
| Y2O3 | 3.643 | 5.813 | 66.8 | -1897 |
| La2O3 | 3.921 | 6.097 | 81.2 | -1792 |

* * *

SrO with oxides of the 5d metals (±8 kJ/mol)

| element | reaction | energy per formula unit of product (kJ/mol) |
| --- | --- | --- |
| Hf | HfO2 + SrO ⟶ SrHfO3 | -86 |
| W | WO2 + SrO ⟶ SrWO3 | -60 |
| Re | ReO2 + SrO ⟶ SrReO3 | -41 |
| Os | OsO2 + SrO ⟶ SrOsO3 | -50 |
| Ir | IrO2 + SrO ⟶ SrIrO3 | -25 |
| Pt | PtO2 + SrO ⟶ SrPtO3 | 15 |

* * *

Pr2O3 with oxides of the pnictogens (±0.1 eV)

element,reaction,energy per formula unit of product (eV)
P,P2O5 + Pr2O3 = 2 PrPO4,-3.06
As,As2O5 + Pr2O3 = 2 PrAsO4,-2.17
Sb,Sb2O5 + Pr2O3 = 2 PrSbO4,-1.31

* * *

Crystal structures (±3 kJ/mol per atom)

### PtO
Space group Fm-3m (No. 225), 8 atoms in the conventional cell
Cell: a = 4.558 Å
Pt ×4 at 0.0000 0.5000 0.5000; neighbours 6 O at 2.28 Å
O ×4 at 0.5000 0.5000 0.5000; neighbours 6 Pt at 2.28 Å
Volume 23.7 Å³ per formula unit, formation energy 107 kJ/mol
Same arrangement of atoms: TbN, SmS, LaSe, GdN

### Ce7O12
Space group P1 (No. 1), 19 atoms in the conventional cell
Cell: a = 6.720 Å, b = 6.752 Å, c = 6.756 Å, α = 99.55 °, β = 99.05 °, γ = 99.65 °
Ce ×1 at 0.3956 0.6984 0.8610; neighbours 7 O at 2.34–2.60 Å
Ce ×1 at 0.6974 0.8627 0.3973; neighbours 7 O at 2.33–2.67 Å
Ce ×1 at 0.8604 0.3963 0.6989; neighbours 7 O at 2.32–2.68 Å
Ce ×1 at 0.6041 0.2992 0.1393; neighbours 7 O at 2.33–2.60 Å
Ce ×1 at 0.3014 0.1393 0.6039; neighbours 7 O at 2.24–2.57 Å
Ce ×1 at 0.1384 0.6053 0.3007; neighbours 7 O at 2.20–2.57 Å
Ce ×1 at 0.0040 0.0024 0.0015; neighbours 6 O at 2.22–2.26 Å
O ×1 at 0.6874 0.9341 0.0638; neighbours 4 Ce at 2.22–2.60 Å
O ×1 at 0.9387 0.0653 0.6857; neighbours 4 Ce at 2.23–2.57 Å
O ×1 at 0.0624 0.6847 0.9411; neighbours 4 Ce at 2.23–2.57 Å
O ×1 at 0.3162 0.0646 0.9252; neighbours 4 Ce at 2.23–2.60 Å
O ×1 at 0.0775 0.9386 0.3202; neighbours 4 Ce at 2.26–2.67 Å
O ×1 at 0.9491 0.3214 0.0762; neighbours 4 Ce at 2.23–2.68 Å
O ×1 at 0.3986 0.8262 0.5604; neighbours 4 Ce at 2.30–2.43 Å
O ×1 at 0.4232 0.5826 0.1852; neighbours 4 Ce at 2.20–2.47 Å
O ×1 at 0.1823 0.4248 0.5679; neighbours 4 Ce at 2.24–2.53 Å
O ×1 at 0.5721 0.1784 0.4395; neighbours 4 Ce at 2.28–2.47 Å
O ×1 at 0.5567 0.4072 0.8206; neighbours 4 Ce at 2.32–2.40 Å
O ×1 at 0.8346 0.5687 0.4118; neighbours 4 Ce at 2.27–2.48 Å
Volume 292.5 Å³ per formula unit, formation energy -6944 kJ/mol